Crystal structures (computed, ±0.03 eV/atom)

### RbOs2O6
Space group Fd-3m (No. 227), 72 atoms in the conventional cell, origin choice 2
Cell: a = 10.088 Å
Rb ×8 at 0.3750 0.8750 0.3750; neighbours 18 O at 3.12–3.62 Å
Os ×16 at 0.5000 0.2500 0.2500; neighbours 6 O at 1.90 Å
O ×48 at 0.1250 0.4341 0.1250; neighbours 2 Os at 1.90 Å, 3 Rb at 3.12–3.62 Å
Volume 128.3 Å³ per formula unit, formation energy -1.191 eV/atom

### RbOsO3
Space group R-3 (No. 148), 30 atoms in the conventional cell
Cell: a = 5.415 Å, c = 18.519 Å
Rb ×6 at 0.6667 0.3333 0.1942; neighbours 9 O at 2.65–3.58 Å
Os ×6 at 0.3333 0.6667 0.3322; neighbours 6 O at 1.96 Å
O ×18 at 0.9979 0.5977 0.0572; neighbours 2 Os at 1.96 Å, 3 Rb at 2.65–3.58 Å
Volume 78.4 Å³ per formula unit, formation energy -1.260 eV/atom

### Sr2ScOsO6
Space group Fm-3m (No. 225), 40 atoms in the conventional cell
Cell: a = 7.978 Å
Sr ×8 at 0.2500 0.2500 0.7500; neighbours 12 O at 2.82 Å
Sc ×4 at 0.0000 0.0000 0.0000; neighbours 6 O at 2.05 Å
Os ×4 at 0.0000 0.0000 0.5000; neighbours 6 O at 1.94 Å
O ×24 at 0.7434 0.0000 0.0000; neighbours 1 Os at 1.94 Å, 1 Sc at 2.05 Å, 4 Sr at 2.82 Å
Volume 126.9 Å³ per formula unit, formation energy -2.799 eV/atom
Same arrangement of atoms: Sr2HfSnO6, Rb2HgPdF6, Cs2NaMoBr6, Ba2YWO6